Crystal structures (calculated, ±0.03 eV per atom)

Na7Zn2Y2P5SO24
Space group P1 (No. 1), 123 atoms in the conventional cell
Cell: a = 8.928 Å, b = 9.001 Å, c = 21.667 Å, α = 90.60 °, β = 90.16 °, γ = 119.07 °
Na: neighbours 6 to 8 O at 2.21–3.03 Å
Y: neighbours 6 to 8 O at 2.11–2.97 Å
Zn: neighbours 5 to 6 O at 1.98–2.23 Å
P: neighbours 4 O at 1.51–1.58 Å
S: neighbours 4 O at 1.45–1.49 Å
O: neighbours 0 to 1 S at 1.45–1.49 Å, 0 to 2 Y at 2.11–2.97 Å, 0 to 3 Na at 2.21–3.03 Å, 0 to 1 P at 1.51–1.58 Å, 0 to 1 Zn at 1.98–2.23 Å
Volume 507.2 Å³ per formula unit, formation energy -107.66 eV per formula unit

Na3Zn2Y2PS5O24
Space group P1 (No. 1), 111 atoms in the conventional cell
Cell: a = 8.820 Å, b = 8.843 Å, c = 22.447 Å, α = 89.92 °, β = 89.22 °, γ = 60.19 °
Na: neighbours 6 to 9 O at 2.28–2.94 Å
Y: neighbours 6 O at 2.09–2.31 Å
Zn: neighbours 6 O at 1.93–2.34 Å
P: neighbours 4 O at 1.51–1.55 Å
S: neighbours 4 O at 1.44–1.49 Å
O: neighbours 0 to 1 S at 1.44–1.49 Å, 0 to 1 Y at 2.09–2.31 Å, 0 to 2 Na at 2.28–2.94 Å, 0 to 1 P at 1.51–1.55 Å, 0 to 1 Zn at 1.93–2.34 Å
Volume 506.3 Å³ per formula unit, formation energy -82.60 eV per formula unit

NaYZrP2SO12
Space group Cc (No. 9), 72 atoms in the conventional cell
Cell: a = 15.483 Å, b = 8.941 Å, c = 9.183 Å, β = 123.70 °
Na ×4 at 0.7633 0.7808 0.5024
Y ×4 at 0.6046 0.7571 0.0694
Zr ×4 at 0.8944 0.7486 0.9402
P ×4 at 0.4918 0.9547 0.2503
P ×4 at 0.8580 0.9044 0.2556
S ×4 at 0.6483 0.3841 0.2450
O ×4 at 0.9340 0.5589 0.0865
O ×4 at 0.0498 0.8309 0.0878
O ×4 at 0.8554 0.8624 0.0882
O ×4 at 0.5505 0.9515 0.9131
O ×4 at 0.4589 0.6434 0.9168
O ×4 at 0.6534 0.6526 0.9028
O ×4 at 0.9091 0.6399 0.7529
O ×4 at 0.8498 0.9234 0.7588
O ×4 at 0.7332 0.6936 0.7464
O ×4 at 0.5680 0.8513 0.2461
O ×4 at 0.6602 0.5445 0.2371
O ×4 at 0.7674 0.8328 0.2505
Volume 264.4 Å³ per formula unit, formation energy -50.75 eV per formula unit

---

Polymorphs of NaMg14YO16 (±20 kJ/mol)

a) Pmmm, 311.9 Å³ per formula unit, relative energy 10.8 kJ/mol
   Na: 6 O at 2.14–2.26 Å
   Y: 6 O at 2.14–2.22 Å
   Mg: 6 O at 1.99–2.31 Å
   O: 4 to 6 Mg at 1.99–2.31 Å, 0 to 2 Y at 2.14–2.22 Å, 0 to 2 Na at 2.14–2.26 Å

b) P4/mmm, 311.4 Å³ per formula unit, relative energy 0.0 kJ/mol
   Na: 6 O at 2.14–2.25 Å
   Y: 6 O at 2.14–2.20 Å
   Mg: 6 O at 2.01–2.26 Å
   O: 4 to 6 Mg at 2.01–2.26 Å, 0 to 2 Y at 2.14–2.20 Å, 0 to 2 Na at 2.14–2.25 Å

---

Polymorphs of NaMg6Y (±5 kJ/mol)

A) Amm2, 202.1 Å³ per formula unit, energy above the lowest 37.5 kJ/mol
   Na: 10 Mg at 3.23–3.42 Å, 2 Y at 3.34 Å
   Y: 10 Mg at 3.24–3.38 Å, 2 Na at 3.34 Å
   Mg: 2 Na at 3.23 Å, 8 Mg at 3.24–3.43 Å, 2 Y at 3.29–3.38 Å
   Mg: 10 Mg at 3.23–3.43 Å, 2 Y at 3.33 Å
   Mg: 8 Mg at 3.23–3.35 Å, 2 Y at 3.24 Å, 2 Na at 3.25–3.42 Å
   Mg: 10 Mg at 3.27–3.35 Å, 2 Na at 3.33 Å
B) P4/mmm, 201.8 Å³ per formula unit, energy above the lowest 0.0 kJ/mol
   Na: 12 Mg at 3.28–3.36 Å
   Y: 12 Mg at 3.24–3.36 Å, 2 Y at 4.47 Å
   Mg: 8 Mg at 3.26 Å, 2 Y at 3.36 Å, 2 Na at 3.36 Å
   Mg: 2 Y at 3.24 Å, 8 Mg at 3.26–3.40 Å, 2 Na at 3.28 Å

---

Na3YA6, A = Cl, Br and I, space group Fm-3m (No. 225) (±0.03 eV/atom)

compound  a (Å)   volume per formula unit (Å³)  A–Y distance (Å)  energy of formation (eV/atom)
Na3YCl6   10.456  285.8                         2.59              -2.191
Na3YBr6   11.067  338.9                         2.74              -1.802
Na3YI6    11.994  431.4                         2.97              -1.356

---

Polymorphs of Mg6YNb (±5 kJ/mol)

a) Amm2, 182.1 Å³ per formula unit, relative energy 60.1 kJ/mol; a = 5.071 Å, b = 6.391 Å, c = 11.239 Å
   Y (0.000, 0.500, 0.323): 2 Nb at 3.06 Å, 10 Mg at 3.11–3.36 Å
   Mg (0.000, 0.266, 0.081): 8 Mg at 2.99–3.40 Å, 2 Y at 3.11–3.36 Å, 2 Nb at 3.12 Å
   Mg (0.000, 0.000, 0.332): 10 Mg at 3.14–3.29 Å, 2 Y at 3.20 Å
   Mg (0.500, 0.753, 0.423): 8 Mg at 3.10–3.28 Å, 2 Y at 3.21 Å, 2 Nb at 3.21–3.25 Å
   Mg (0.500, 0.000, 0.167): 10 Mg at 3.14–3.28 Å, 2 Nb at 3.20 Å
   Nb (0.500, 0.500, 0.172): 2 Y at 3.06 Å, 10 Mg at 3.12–3.25 Å
b) P4/mmm, 177.7 Å³ per formula unit, relative energy 0.0 kJ/mol; a = 6.316 Å, c = 4.453 Å
   Y (0.500, 0.500, 0.500): 12 Mg at 3.16–3.26 Å, 2 Y at 4.45 Å
   Mg (0.000, 0.500, 0.500): 8 Mg at 3.16 Å, 2 Y at 3.16 Å, 2 Nb at 3.16 Å
   Mg (0.234, 0.234, 0.000): 8 Mg at 2.95–3.36 Å, 2 Nb at 3.05 Å, 2 Y at 3.26 Å
   Nb (0.000, 0.000, 0.500): 12 Mg at 3.05–3.16 Å

---

Polymorphs of NaYTiNbO6F (±7 kJ/mol)

a) P4_122, 131.9 Å³ per formula unit, energy above the lowest 2.3 kJ/mol; a = 7.198 Å, c = 10.187 Å
   Na: 2 F at 2.21 Å, 6 O at 2.51–2.67 Å
   Y: 2 F at 2.21 Å, 6 O at 2.38–2.58 Å
   Ti: 6 O at 1.93–1.97 Å
   Nb: 6 O at 1.96 Å
   O: 0 to 2 Ti at 1.93–1.97 Å, 0 to 2 Nb at 1.96 Å, 0 to 2 Y at 2.38–2.58 Å, 0 to 2 Na at 2.51–2.67 Å
   F: 2 Y at 2.21 Å, 2 Na at 2.21 Å
b) Ima2, 133.0 Å³ per formula unit, energy above the lowest 0.0 kJ/mol; a = 6.984 Å, b = 10.133 Å, c = 7.517 Å
   Na: 2 F at 2.24 Å, 6 O at 2.47–2.91 Å
   Y: 2 F at 2.21 Å, 6 O at 2.32–2.87 Å
   Ti: 6 O at 1.90–2.00 Å
   Nb: 6 O at 1.84–2.22 Å
   O: 0 to 2 Ti at 1.90–2.00 Å, 0 to 2 Y at 2.32–2.87 Å, 0 to 2 Nb at 1.84–2.22 Å, 0 to 2 Na at 2.47–2.91 Å
   F: 2 Y at 2.21 Å, 2 Na at 2.24 Å